## Relaxed crystal structures (computed, machine-learned potential, ±0.05 eV/atom)

### Li2S
Space group Fm-3m (No. 225), 12 atoms in the conventional cell
Cell: a = 5.656 Å
Li ×8 at 0.7500 0.2500 0.7500; neighbours 4 S at 2.45 Å
S ×4 at 0.0000 0.0000 0.0000; neighbours 8 Li at 2.45 Å
Volume 45.2 Å³ per formula unit, formation energy -1.545 eV/atom
Same arrangement of atoms: CeH2, CdF2, K2Se, SrCl2

### NaSi34
Space group F-43m (No. 216), 140 atoms in the conventional cell
Cell: a = 14.611 Å
Na ×4 at 0.2500 0.7500 0.7500
Si ×4 at 0.0000 0.5000 0.5000; neighbours 4 Si at 2.33 Å
Si ×4 at 0.2500 0.7500 0.2500; neighbours 4 Si at 2.33 Å
Si ×48 at 0.7545 0.5577 0.4423; neighbours 4 Si at 2.35–2.38 Å
Si ×48 at 0.4955 0.6925 0.3075; neighbours 4 Si at 2.35–2.38 Å
Si ×16 at 0.4080 0.5920 0.9080; neighbours 4 Si at 2.33–2.35 Å
Si ×16 at 0.3419 0.6581 0.3419; neighbours 4 Si at 2.33–2.35 Å
Volume 779.9 Å³ per formula unit, formation energy 0.087 eV/atom

### Rh2O3
Space group Pbcn (No. 60), 20 atoms in the conventional cell
Cell: a = 7.211 Å, b = 5.152 Å, c = 5.354 Å
Rh ×8 at 0.6057 0.2497 0.5316; neighbours 6 O at 1.98–2.09 Å
O ×4 at 0.5000 0.5507 0.7500; neighbours 4 Rh at 1.98–2.09 Å
O ×8 at 0.3488 0.1059 0.6134; neighbours 4 Rh at 2.02–2.07 Å
Volume 49.7 Å³ per formula unit, formation energy -0.857 eV/atom

### MgV8O16
Space group Pm (No. 6), 25 atoms in the conventional cell
Cell: a = 5.104 Å, b = 9.884 Å, c = 5.758 Å, β = 91.95 °
Mg ×1 at 0.4881 0.0000 0.2470; neighbours 6 O at 2.11–2.17 Å
V ×2 at 0.5102 0.2431 0.7362; neighbours 6 O at 1.83–2.09 Å, 2 V at 2.86 Å
V ×2 at 0.4913 0.2837 0.2346; neighbours 6 O at 1.71–2.13 Å, 1 V at 2.86 Å
V ×2 at 0.0030 0.2369 0.5070; neighbours 6 O at 1.79–2.02 Å, 2 V at 2.86 Å
V ×2 at 0.9919 0.7532 0.0035; neighbours 6 O at 1.92–2.08 Å, 3 V at 2.86 Å
O ×2 at 0.1597 0.1454 0.7412; neighbours 3 V at 1.79–2.03 Å
O ×2 at 0.8458 0.3454 0.2624; neighbours 3 V at 1.91–1.95 Å
O ×2 at 0.8271 0.3390 0.7443; neighbours 3 V at 1.87–1.94 Å
O ×2 at 0.1943 0.1500 0.2505; neighbours 3 V at 1.98–2.02 Å, 1 Mg at 2.11 Å
O ×2 at 0.3365 0.3469 0.5162; neighbours 3 V at 1.83–2.02 Å
O ×2 at 0.3382 0.6427 0.9970; neighbours 3 V at 1.71–2.09 Å
O ×2 at 0.6376 0.1496 0.0102; neighbours 3 V at 1.92–2.05 Å, 1 Mg at 2.17 Å
O ×2 at 0.6574 0.8548 0.4829; neighbours 3 V at 1.92–2.13 Å, 1 Mg at 2.14 Å
Volume 290.3 Å³ per formula unit, formation energy -2.414 eV/atom

* * *

## Relaxed crystal structures (±1.2 kcal/mol per atom)

### MgV2O2F6
Space group P1 (No. 1), 11 atoms in the conventional cell
Cell: a = 5.104 Å, b = 5.399 Å, c = 5.658 Å, α = 68.46 °, β = 88.07 °, γ = 86.38 °
Mg ×1 at 0.7637 0.8979 0.0658; neighbours 4 F at 1.92–1.95 Å, 1 O at 2.19 Å
V ×1 at 0.2754 0.6518 0.4081; neighbours 2 O at 1.63–2.27 Å, 4 F at 1.87–1.96 Å, 1 V at 2.87 Å
V ×1 at 0.7677 0.3696 0.5878; neighbours 2 O at 1.66–2.09 Å, 4 F at 1.88–1.96 Å, 1 V at 2.87 Å
O ×1 at 0.9101 0.4954 0.3044; neighbours 2 V at 1.66–2.27 Å, 1 Mg at 2.19 Å
O ×1 at 0.5358 0.7189 0.5292; neighbours 2 V at 1.63–2.09 Å
F ×1 at 0.0403 0.9479 0.2702; neighbours 1 V at 1.87 Å, 1 Mg at 1.95 Å
F ×1 at 0.4347 0.2920 0.4837; neighbours 2 V at 1.94–1.96 Å
F ×1 at 0.8973 0.0114 0.7225; neighbours 1 V at 1.88 Å, 1 Mg at 1.92 Å
F ×1 at 0.0612 0.5031 0.7111; neighbours 2 V at 1.94–1.96 Å
F ×1 at 0.6373 0.2669 0.9342; neighbours 1 Mg at 1.93 Å, 1 V at 1.94 Å
F ×1 at 0.4264 0.7512 0.0769; neighbours 1 V at 1.90 Å, 1 Mg at 1.93 Å
Volume 144.7 Å³ per formula unit, formation energy -749 kcal/mol

### HoTiFe8Co3
Space group Imm2 (No. 44), 26 atoms in the conventional cell
Cell: a = 4.746 Å, b = 8.420 Å, c = 8.439 Å
Ho ×2 at 0.5000 0.5000 0.4952; neighbours 3 Co at 2.93–3.00 Å, 16 Fe at 2.97–3.23 Å, 1 Ti at 3.21 Å, 2 Ho at 4.75 Å
Ti ×2 at 0.5000 0.5000 0.8753; neighbours 5 Co at 2.30–2.86 Å, 8 Fe at 2.64–2.68 Å, 1 Ho at 3.21 Å
Fe ×2 at 0.0000 0.5000 0.2651; neighbours 6 Fe at 2.41–2.67 Å, 4 Co at 2.56 Å, 2 Ho at 3.07 Å
Fe ×2 at 0.0000 0.5000 0.7265; neighbours 6 Fe at 2.43–2.61 Å, 2 Co at 2.59 Å, 2 Ti at 2.68 Å, 2 Ho at 3.07 Å
Fe ×4 at 0.5000 0.7880 0.0004; neighbours 6 Fe at 2.43–2.67 Å, 1 Ti at 2.64 Å, 3 Co at 2.67–2.73 Å, 2 Ho at 2.97 Å
Fe ×8 at 0.2505 0.7485 0.2482; neighbours 6 Fe at 2.37–2.46 Å, 3 Co at 2.55–2.58 Å, 1 Ti at 2.65 Å, 2 Ho at 3.18–3.23 Å
Co ×2 at 0.5000 0.5000 0.1482; neighbours 1 Ti at 2.30 Å, 8 Fe at 2.55–2.73 Å, 1 Ho at 2.93 Å, 4 Co at 2.95 Å
Co ×4 at 0.0000 0.3568 0.9980; neighbours 3 Co at 2.41–2.95 Å, 8 Fe at 2.56–2.67 Å, 2 Ti at 2.86 Å, 1 Ho at 3.00 Å
Volume 168.6 Å³ per formula unit, formation energy -21 kcal/mol